# Relaxed crystal structures (calculated, ±5 kJ/mol per atom)

CeCrS3
Space group Pnma (No. 62), 20 atoms in the conventional cell
Cell: a = 7.711 Å, b = 3.769 Å, c = 13.021 Å
Ce ×4 at 0.5898 0.2500 0.3288; neighbours 9 S at 2.93–3.14 Å
Cr ×4 at 0.8412 0.2500 0.5532; neighbours 6 S at 2.37–2.45 Å
S ×4 at 0.9833 0.2500 0.3918; neighbours 3 Cr at 2.37–2.43 Å, 2 Ce at 2.99–3.14 Å
S ×4 at 0.8382 0.2500 0.9959; neighbours 2 Cr at 2.45 Å, 3 Ce at 2.93–3.00 Å
S ×4 at 0.8056 0.7500 0.2130; neighbours 1 Cr at 2.37 Å, 4 Ce at 2.93 Å
Volume 94.6 Å³ per formula unit, formation energy -834 kJ/mol

---

Ce4CrS7
Space group P2_1 (No. 4), 24 atoms in the conventional cell
Cell: a = 9.672 Å, b = 6.817 Å, c = 9.872 Å, β = 118.36 °
Ce ×2 at 0.7415 0.7202 0.8831; neighbours 7 S at 2.82–3.06 Å
Ce ×2 at 0.1175 0.8122 0.3503; neighbours 7 S at 2.72–3.31 Å
Ce ×2 at 0.6494 0.7099 0.2746; neighbours 7 S at 2.78–3.09 Å
Ce ×2 at 0.7593 0.2068 0.1276; neighbours 7 S at 2.67–3.58 Å
Cr ×2 at 0.4944 0.5147 0.5131; neighbours 5 S at 2.46–2.69 Å
S ×2 at 0.6552 0.3161 0.7787; neighbours 1 Cr at 2.69 Å, 4 Ce at 2.83–3.18 Å
S ×2 at 0.2859 0.2503 0.4187; neighbours 2 Cr at 2.49–2.53 Å, 3 Ce at 2.80–3.31 Å
S ×2 at 0.5906 0.3022 0.3747; neighbours 2 Cr at 2.46–2.57 Å, 4 Ce at 2.84–3.58 Å
S ×2 at 0.5392 0.9181 0.9893; neighbours 5 Ce at 2.74–3.09 Å
S ×2 at 0.9686 0.0101 0.0628; neighbours 4 Ce at 2.75–2.96 Å
S ×2 at 0.8968 0.0102 0.4060; neighbours 4 Ce at 2.76–3.22 Å
S ×2 at 0.8666 0.5753 0.1864; neighbours 4 Ce at 2.67–2.82 Å
Volume 286.4 Å³ per formula unit, formation energy -2398 kJ/mol

---

Ce3CrS6
Space group Pnnm (No. 58), 40 atoms in the conventional cell
Cell: a = 13.645 Å, b = 16.091 Å, c = 3.893 Å
Ce ×4 at 0.5558 0.7840 0.5000; neighbours 8 S at 2.89–3.05 Å
Ce ×4 at 0.7624 0.5949 0.5000; neighbours 9 S at 2.86–3.45 Å
Ce ×4 at 0.3234 0.6489 0.5000; neighbours 7 S at 2.80–2.90 Å
Cr ×2 at 0.0000 0.0000 0.5000; neighbours 6 S at 2.41–2.51 Å
Cr ×2 at 0.0000 0.5000 0.5000; neighbours 6 S at 2.34–2.50 Å
S ×4 at 0.1272 0.5979 0.5000; neighbours 1 Cr at 2.34 Å, 4 Ce at 2.80–3.45 Å
S ×4 at 0.1906 0.7898 0.5000; neighbours 5 Ce at 2.86–2.93 Å
S ×4 at 0.1752 0.0197 0.5000; neighbours 1 Cr at 2.41 Å, 4 Ce at 2.85–2.93 Å
S ×4 at 0.5254 0.5959 0.5000; neighbours 2 Cr at 2.51 Å, 3 Ce at 2.88–3.23 Å
S ×4 at 0.0972 0.2569 0.5000; neighbours 5 Ce at 2.83–3.06 Å
S ×4 at 0.4230 0.9277 0.5000; neighbours 2 Cr at 2.50 Å, 3 Ce at 2.94–2.95 Å
Volume 213.7 Å³ per formula unit, formation energy -2008 kJ/mol

---

CsCe
Space group Cm (No. 8), 4 atoms in the conventional cell
Cell: a = 6.678 Å, b = 3.844 Å, c = 7.603 Å, β = 90.57 °
Cs ×2 at 0.1663 0.5000 0.2498; neighbours 6 Cs at 3.84 Å, 6 Ce at 4.37–4.42 Å
Ce ×2 at 0.3361 0.0000 0.7502; neighbours 6 Ce at 3.84 Å, 6 Cs at 4.37–4.42 Å
Volume 97.6 Å³ per formula unit, formation energy 120 kJ/mol

---

Cs2CuCeI6
Space group Fm-3m (No. 225), 40 atoms in the conventional cell
Cell: a = 11.860 Å
Cs ×8 at 0.2500 0.7500 0.7500; neighbours 12 I at 4.19 Å
Ce ×4 at 0.5000 0.0000 0.0000; neighbours 6 I at 3.08 Å
Cu ×4 at 0.0000 0.0000 0.0000; neighbours 6 I at 2.85 Å
I ×24 at 0.0000 0.0000 0.2401; neighbours 1 Cu at 2.85 Å, 1 Ce at 3.08 Å, 4 Cs at 4.19 Å
Volume 417.1 Å³ per formula unit, formation energy -1382 kJ/mol
Same arrangement of atoms: Cs2LiErCl6, Ba2InZrO6, Rb2KGaBr6, Cs2RbSbF6

---

Cs2MgCu2Ce2S6
Space group Pm (No. 6), 13 atoms in the conventional cell
Cell: a = 3.995 Å, b = 10.695 Å, c = 8.489 Å, β = 103.21 °
Cs ×1 at 0.3019 0.5000 0.5894; neighbours 8 S at 3.19–4.01 Å
Cs ×1 at 0.7458 0.0000 0.4883; neighbours 8 S at 3.62–4.22 Å
Ce ×2 at 0.9929 0.2346 0.9874; neighbours 6 S at 2.72–3.04 Å
Mg ×1 at 0.1010 0.5000 0.2120; neighbours 5 S at 2.63–2.65 Å
Cu ×1 at 0.4677 0.0000 0.9354; neighbours 4 S at 2.37–2.49 Å
Cu ×1 at 0.5076 0.5000 0.0185; neighbours 4 S at 2.26–2.44 Å
S ×1 at 0.9462 0.5000 0.8913; neighbours 2 Cu at 2.26 Å, 1 Mg at 2.65 Å, 2 Ce at 2.95 Å, 2 Cs at 3.19 Å
S ×2 at 0.3879 0.8187 0.7710; neighbours 1 Cu at 2.37 Å, 2 Ce at 2.74 Å, 3 Cs at 3.62–3.72 Å
S ×1 at 0.0560 0.0000 0.1149; neighbours 2 Cu at 2.48 Å, 2 Ce at 2.72 Å, 2 Cs at 3.66–3.69 Å
S ×2 at 0.6103 0.6605 0.2291; neighbours 1 Cu at 2.44 Å, 2 Mg at 2.63 Å, 2 Ce at 3.04 Å, 3 Cs at 3.94–4.22 Å
Volume 353.1 Å³ per formula unit, formation energy -1942 kJ/mol


# Relaxed crystal structure (±0.7 kcal/mol per atom)

### CsCuCeS3
Space group Cmcm (No. 63), 24 atoms in the conventional cell
Cell: a = 3.998 Å, b = 15.050 Å, c = 10.310 Å
Cs ×4 at 0.0000 0.2595 0.2500
Ce ×4 at 0.5000 0.5000 0.0000
Cu ×4 at 0.0000 0.4660 0.7500
S ×4 at 0.5000 0.4457 0.2500
S ×8 at 0.0000 0.3847 0.5589
Volume 155.1 Å³ per formula unit, formation energy -222 kcal/mol